# Relaxed crystal structure (calculated, ±1.5 kcal/mol per atom)

### Cs2U3H4P6O20
Space group C2/m (No. 12), 70 atoms in the conventional cell
Cell: a = 25.739 Å, b = 5.629 Å, c = 7.489 Å, β = 99.51 °
Cs ×4 at 0.1694 0.5000 0.5813; neighbours 14 O at 3.13–3.84 Å
U ×2 at 0.0000 0.5000 0.5000; neighbours 6 O at 2.22–2.25 Å
U ×4 at 0.3207 0.5000 0.9260; neighbours 9 O at 2.28–3.22 Å
P ×4 at 0.2439 0.5000 0.1912; neighbours 4 O at 1.53 Å
P ×4 at 0.4152 0.0000 0.0474; neighbours 1 H at 1.39 Å, 3 O at 1.51–1.53 Å
P ×4 at 0.4302 0.5000 0.6720; neighbours 1 H at 1.40 Å, 3 O at 1.51–1.53 Å
H ×4 at 0.4418 0.0000 0.8997; neighbours 1 P at 1.39 Å
H ×4 at 0.4623 0.5000 0.8418; neighbours 1 P at 1.40 Å
O ×4 at 0.4580 0.0000 0.2156; neighbours 1 P at 1.53 Å, 1 U at 2.22 Å, 1 Cs at 3.84 Å
O ×8 at 0.0556 0.7764 0.4255; neighbours 1 P at 1.53 Å, 1 U at 2.25 Å, 1 Cs at 3.35 Å
O ×4 at 0.2297 0.5000 0.9829; neighbours 1 P at 1.54 Å, 3 U at 2.45–3.22 Å, 1 Cs at 3.15 Å
O ×8 at 0.3824 0.7758 0.0382; neighbours 1 P at 1.51 Å, 1 U at 2.28 Å, 1 Cs at 3.57 Å
O ×8 at 0.2794 0.7787 0.7313; neighbours 1 P at 1.54 Å, 1 U at 2.28 Å, 2 Cs at 3.13–3.27 Å
O ×4 at 0.3044 0.5000 0.2281; neighbours 1 P at 1.53 Å, 1 U at 2.37 Å, 2 Cs at 3.18 Å
O ×4 at 0.3734 0.5000 0.6983; neighbours 1 P at 1.51 Å, 1 U at 2.35 Å, 2 Cs at 3.57 Å
Volume 535.1 Å³ per formula unit, formation energy -2078 kcal/mol